## Relaxed crystal structures (computed, ±0.7 kcal/mol per atom)

KEr2Cl7
Space group P2_1/c (No. 14), 40 atoms in the conventional cell
Cell: a = 6.819 Å, b = 12.488 Å, c = 12.526 Å, β = 90.77 °
K ×4 at 0.7047 0.7890 0.9633; neighbours 10 Cl at 3.16–3.79 Å
Er ×4 at 0.7174 0.4625 0.7612; neighbours 7 Cl at 2.65–2.74 Å
Er ×4 at 0.7846 0.1606 0.7535; neighbours 7 Cl at 2.65–2.70 Å
Cl ×4 at 0.5736 0.0236 0.8714; neighbours 2 Er at 2.68 Å, 2 K at 3.27–3.67 Å
Cl ×4 at 0.7579 0.3143 0.6020; neighbours 2 Er at 2.70–2.74 Å, 2 K at 3.26–3.78 Å
Cl ×4 at 0.9846 0.3256 0.8352; neighbours 2 Er at 2.66 Å, 1 K at 3.57 Å
Cl ×4 at 0.5322 0.0708 0.6163; neighbours 2 Er at 2.66 Å, 1 K at 3.31 Å
Cl ×4 at 0.0570 0.0632 0.8770; neighbours 2 Er at 2.65–2.69 Å, 1 K at 3.16 Å
Cl ×4 at 0.4978 0.2932 0.8202; neighbours 2 Er at 2.70 Å, 2 K at 3.23–3.79 Å
Cl ×4 at 0.0505 0.0907 0.6182; neighbours 2 Er at 2.65–2.70 Å, 1 K at 3.16 Å
Volume 266.6 Å³ per formula unit, formation energy -598 kcal/mol

---

K3ErCl6
Space group Fm-3m (No. 225), 40 atoms in the conventional cell
Cell: a = 10.940 Å
K ×8 at 0.2500 0.2500 0.2500; neighbours 12 Cl at 3.87 Å
K ×4 at 0.0000 0.0000 0.0000; neighbours 6 Cl at 2.89 Å
Er ×4 at 0.0000 0.5000 0.0000; neighbours 6 Cl at 2.58 Å
Cl ×24 at 0.7361 0.0000 0.0000; neighbours 1 Er at 2.58 Å, 5 K at 2.89–3.87 Å
Volume 327.3 Å³ per formula unit, formation energy -546 kcal/mol

* * *

## Relaxed crystal structures (±0.03 eV/atom)

K2LiErCl6
Space group Fm-3m (No. 225), 40 atoms in the conventional cell
Cell: a = 10.140 Å
K ×8 at 0.2500 0.2500 0.7500; neighbours 12 Cl at 3.59 Å
Li ×4 at 0.0000 0.0000 0.5000; neighbours 6 Cl at 2.49 Å
Er ×4 at 0.5000 0.0000 0.5000; neighbours 6 Cl at 2.58 Å
Cl ×24 at 0.2543 0.0000 0.0000; neighbours 1 Li at 2.49 Å, 1 Er at 2.58 Å, 4 K at 3.59 Å
Volume 260.6 Å³ per formula unit, formation energy −2.400 eV/atom

Rb2KErCl6
Space group Fm-3m (No. 225), 40 atoms in the conventional cell
Cell: a = 10.976 Å
K ×4 at 0.5000 0.0000 0.0000; neighbours 6 Cl at 2.90 Å
Rb ×8 at 0.7500 0.7500 0.7500; neighbours 12 Cl at 3.88 Å
Er ×4 at 0.5000 0.5000 0.0000; neighbours 6 Cl at 2.59 Å
Cl ×24 at 0.2356 0.0000 0.0000; neighbours 1 Er at 2.59 Å, 1 K at 2.90 Å, 4 Rb at 3.88 Å
Volume 330.6 Å³ per formula unit, formation energy −2.427 eV/atom

Na2LiErCl6
Space group Fm-3m (No. 225), 40 atoms in the conventional cell
Cell: a = 10.079 Å
Na ×8 at 0.2500 0.2500 0.7500
Li ×4 at 0.0000 0.5000 0.0000; neighbours 6 Cl at 2.47 Å
Er ×4 at 0.0000 0.0000 0.0000; neighbours 6 Cl at 2.57 Å
Cl ×24 at 0.7551 0.5000 0.0000; neighbours 1 Li at 2.47 Å, 1 Er at 2.57 Å
Volume 256.0 Å³ per formula unit, formation energy −2.205 eV/atom

Rb2LiErCl6
Space group Fm-3m (No. 225), 40 atoms in the conventional cell
Cell: a = 10.203 Å
Rb ×8 at 0.2500 0.2500 0.7500; neighbours 12 Cl at 3.61 Å
Li ×4 at 0.0000 0.0000 0.5000; neighbours 6 Cl at 2.52 Å
Er ×4 at 0.0000 0.5000 0.5000; neighbours 6 Cl at 2.59 Å
Cl ×24 at 0.7534 0.0000 0.5000; neighbours 1 Li at 2.52 Å, 1 Er at 2.59 Å, 4 Rb at 3.61 Å
Volume 265.6 Å³ per formula unit, formation energy −2.446 eV/atom

MgEr2Mo2Cl2O8
Space group C2 (No. 5), 30 atoms in the conventional cell
Cell: a = 10.532 Å, b = 7.013 Å, c = 6.834 Å, β = 110.31 °
Er ×4 at 0.2648 0.5068 0.3935; neighbours 6 O at 2.23–2.47 Å, 2 Cl at 2.83–2.94 Å
Mg ×2 at 0.0000 0.3116 0.0000; neighbours 4 O at 2.10–2.16 Å, 2 Cl at 2.54 Å
Mo ×4 at 0.8565 0.4981 0.2310; neighbours 4 O at 1.81–1.83 Å
Cl ×4 at 0.0028 0.0463 0.7487; neighbours 1 Mg at 2.54 Å, 2 Er at 2.83–2.94 Å
O ×4 at 0.7754 0.3200 0.3450; neighbours 1 Mo at 1.83 Å, 2 Er at 2.23–2.37 Å
O ×4 at 0.1833 0.6962 0.6302; neighbours 1 Mo at 1.81 Å, 2 Er at 2.27–2.47 Å
O ×4 at 0.9624 0.4892 0.7282; neighbours 1 Mo at 1.83 Å, 1 Mg at 2.16 Å, 1 Er at 2.25 Å
O ×4 at 0.1909 0.4283 0.0426; neighbours 1 Mo at 1.83 Å, 1 Mg at 2.10 Å, 1 Er at 2.32 Å
Volume 236.7 Å³ per formula unit, formation energy −2.576 eV/atom

NaErCl4
Space group P2/c (No. 13), 12 atoms in the conventional cell
Cell: a = 6.262 Å, b = 7.557 Å, c = 6.731 Å, β = 91.91 °
Na ×2 at 0.0000 0.6488 0.2500; neighbours 6 Cl at 2.72–2.84 Å
Er ×2 at 0.5000 0.1604 0.2500; neighbours 6 Cl at 2.53–2.72 Å
Cl ×4 at 0.7549 0.3816 0.4096; neighbours 1 Er at 2.53 Å, 2 Na at 2.72–2.77 Å
Cl ×4 at 0.2722 0.8972 0.0677; neighbours 2 Er at 2.65–2.72 Å, 1 Na at 2.84 Å
Volume 159.2 Å³ per formula unit, formation energy −2.472 eV/atom

Na3ErCl6
Space group Fm-3m (No. 225), 40 atoms in the conventional cell
Cell: a = 10.429 Å
Na ×8 at 0.7500 0.7500 0.7500
Na ×4 at 0.5000 0.0000 0.0000; neighbours 6 Cl at 2.64 Å
Er ×4 at 0.5000 0.0000 0.5000; neighbours 6 Cl at 2.58 Å
Cl ×24 at 0.2471 0.0000 0.0000; neighbours 1 Er at 2.58 Å, 1 Na at 2.64 Å
Volume 283.6 Å³ per formula unit, formation energy −2.188 eV/atom

Na3ErCl6
Space group P2_1/c (No. 14), 20 atoms in the conventional cell
Cell: a = 6.746 Å, b = 7.198 Å, c = 11.995 Å, β = 123.21 °
Na ×2 at 0.5000 0.0000 0.5000; neighbours 6 Cl at 2.69–2.84 Å
Na ×4 at 0.2890 0.0811 0.7599; neighbours 7 Cl at 2.78–3.44 Å
Er ×2 at 0.0000 0.0000 0.0000; neighbours 6 Cl at 2.59–2.62 Å
Cl ×4 at 0.9036 0.9346 0.7601; neighbours 1 Er at 2.62 Å, 3 Na at 2.81–2.84 Å
Cl ×4 at 0.6178 0.8199 0.9344; neighbours 1 Er at 2.59 Å, 4 Na at 2.69–3.44 Å
Cl ×4 at 0.2500 0.6947 0.0806; neighbours 1 Er at 2.61 Å, 3 Na at 2.74–3.07 Å
Volume 243.7 Å³ per formula unit, formation energy −2.341 eV/atom